# Crystal structures (calculated, machine-learned potential, ±0.05 eV/atom)

### LiCuS
Space group P4/nmm (No. 129), 6 atoms in the conventional cell
Cell: a = 3.699 Å, c = 6.088 Å
Li ×2; neighbours 5 S at 2.43–2.68 Å
Cu ×2; neighbours 4 S at 2.41 Å
S ×2; neighbours 4 Cu at 2.41 Å, 5 Li at 2.43–2.68 Å
Volume 41.7 Å³ per formula unit, formation energy -0.898 eV/atom

### Ta6Co16Si7
Space group Fm-3m (No. 225), 116 atoms in the conventional cell
Cell: a = 11.128 Å
Ta ×24; neighbours 8 Co at 2.65–2.74 Å, 5 Si at 2.83–3.32 Å, 4 Ta at 3.17 Å
Co ×32; neighbours 4 Si at 2.29–2.45 Å, 6 Co at 2.51–2.64 Å, 3 Ta at 2.74 Å
Co ×32; neighbours 3 Si at 2.27 Å, 6 Co at 2.51–2.63 Å, 3 Ta at 2.65 Å
Si ×24; neighbours 8 Co at 2.27–2.45 Å, 4 Ta at 2.83 Å
Si ×4; neighbours 8 Co at 2.29 Å, 6 Ta at 3.32 Å
Volume 344.5 Å³ per formula unit, formation energy -0.559 eV/atom